Crystal structures (calculated, machine-learned potential, ±0.7 kcal/mol per atom)

### LiMg14FeO16
Space group Pmmm (No. 47), 32 atoms in the conventional cell
Cell: a = 4.173 Å, b = 8.366 Å, c = 8.384 Å
Li ×1 at 0.0000 0.5000 0.0000; neighbours 6 O at 2.09–2.22 Å
Mg ×1 at 0.0000 0.0000 0.5000; neighbours 6 O at 2.07–2.13 Å
Mg ×1 at 0.0000 0.0000 0.0000; neighbours 6 O at 2.04–2.13 Å
Mg ×2 at 0.5000 0.5000 0.7606; neighbours 6 O at 2.01–2.18 Å
Mg ×2 at 0.5000 0.0000 0.7525; neighbours 6 O at 2.08–2.12 Å
Mg ×2 at 0.5000 0.7525 0.5000; neighbours 6 O at 2.07–2.11 Å
Mg ×2 at 0.5000 0.7445 0.0000; neighbours 6 O at 2.05–2.14 Å
Mg ×4 at 0.0000 0.7492 0.7568; neighbours 6 O at 2.04–2.15 Å
Fe ×1 at 0.0000 0.5000 0.5000; neighbours 6 O at 1.97–2.09 Å
O ×2 at 0.0000 0.7451 0.5000; neighbours 1 Fe at 2.05 Å, 5 Mg at 2.09–2.15 Å
O ×2 at 0.0000 0.7556 0.0000; neighbours 5 Mg at 2.04–2.09 Å, 1 Li at 2.14 Å
O ×4 at 0.5000 0.7491 0.7481; neighbours 6 Mg at 2.08–2.11 Å
O ×1 at 0.5000 0.5000 0.5000; neighbours 2 Fe at 2.09 Å, 4 Mg at 2.11–2.18 Å
O ×1 at 0.5000 0.5000 0.0000; neighbours 4 Mg at 2.01–2.05 Å, 2 Li at 2.09 Å
O ×1 at 0.5000 0.0000 0.5000; neighbours 6 Mg at 2.07–2.12 Å
O ×1 at 0.5000 0.0000 0.0000; neighbours 6 Mg at 2.08–2.14 Å
O ×2 at 0.0000 0.5000 0.7349; neighbours 1 Fe at 1.97 Å, 4 Mg at 2.09 Å, 1 Li at 2.22 Å
O ×2 at 0.0000 0.0000 0.7464; neighbours 6 Mg at 2.07–2.13 Å
Volume 292.7 Å³ per formula unit, formation energy -2194 kcal/mol

---

### Li3Mg2Fe19O32
Space group Cm (No. 8), 112 atoms in the conventional cell
Cell: a = 10.154 Å, b = 5.902 Å, c = 19.513 Å, β = 99.64 °
Li ×2 at 0.3719 0.5000 0.6229; neighbours 6 O at 2.05–2.12 Å
Li ×2 at 0.6232 0.5000 0.3752; neighbours 6 O at 2.07–2.09 Å
Li ×2 at 0.8728 0.5000 0.1272; neighbours 6 O at 2.03–2.13 Å
Mg ×2 at 0.6534 0.5000 0.9724; neighbours 4 O at 1.93–1.97 Å
Mg ×2 at 0.9018 0.5000 0.7150; neighbours 4 O at 1.92–1.99 Å
Fe ×2 at 0.1222 0.5000 0.8745; neighbours 6 O at 1.99–2.05 Å
Fe ×2 at 0.9937 0.5000 0.0019; neighbours 6 O at 1.96–2.05 Å
Fe ×2 at 0.5956 0.5000 0.7779; neighbours 4 O at 1.83–1.93 Å
Fe ×4 at 0.8752 0.2533 0.8745; neighbours 6 O at 1.99–2.04 Å
Fe ×2 at 0.2545 0.5000 0.7424; neighbours 6 O at 1.89–2.14 Å
Fe ×2 at 0.8488 0.5000 0.5298; neighbours 4 O at 1.87–1.92 Å
Fe ×4 at 0.8735 0.7500 0.3752; neighbours 6 O at 1.99–2.05 Å
Fe ×4 at 0.1254 0.2524 0.6238; neighbours 6 O at 1.95–2.05 Å
Fe ×2 at 0.1478 0.5000 0.4680; neighbours 4 O at 1.85–1.92 Å
Fe ×2 at 0.4986 0.5000 0.4998; neighbours 6 O at 1.99–2.05 Å
Fe ×2 at 0.7485 0.5000 0.2509; neighbours 6 O at 1.99–2.04 Å
Fe ×2 at 0.0982 0.5000 0.2798; neighbours 4 O at 1.88–1.93 Å
Fe ×4 at 0.1261 0.7528 0.1260; neighbours 6 O at 1.94–2.06 Å
Fe ×2 at 0.3996 0.5000 0.2213; neighbours 4 O at 1.86–1.92 Å
Fe ×2 at 0.3470 0.5000 0.0324; neighbours 4 O at 1.86–1.94 Å
O ×4 at 0.0536 0.2709 0.9342; neighbours 1 Mg at 1.97 Å, 3 Fe at 1.99–2.05 Å
O ×2 at 0.9385 0.5000 0.8184; neighbours 1 Mg at 1.99 Å, 3 Fe at 1.99 Å
O ×2 at 0.8214 0.5000 0.9344; neighbours 1 Mg at 1.97 Å, 3 Fe at 2.00 Å
O ×2 at 0.0730 0.5000 0.6839; neighbours 1 Mg at 1.93 Å, 3 Fe at 2.00 Å
O ×2 at 0.5662 0.5000 0.6826; neighbours 3 Fe at 1.83–2.03 Å, 1 Li at 2.12 Å
O ×2 at 0.4301 0.5000 0.8138; neighbours 4 Fe at 1.93–2.07 Å
O ×2 at 0.3105 0.5000 0.9317; neighbours 4 Fe at 1.94–2.05 Å
O ×4 at 0.9462 0.2399 0.5616; neighbours 3 Fe at 1.87–2.01 Å, 1 Li at 2.08 Å
O ×4 at 0.1927 0.7353 0.8144; neighbours 4 Fe at 1.92–2.14 Å
O ×4 at 0.7991 0.2349 0.6844; neighbours 2 Fe at 1.89–1.95 Å, 1 Mg at 1.92 Å, 1 Li at 2.05 Å
O ×2 at 0.3167 0.5000 0.4357; neighbours 4 Fe at 1.92–2.05 Å
O ×2 at 0.1806 0.5000 0.5642; neighbours 3 Fe at 1.85–2.01 Å, 1 Li at 2.08 Å
O ×2 at 0.8158 0.5000 0.4321; neighbours 3 Fe at 1.88–1.99 Å, 1 Li at 2.08 Å
O ×2 at 0.6802 0.5000 0.5623; neighbours 4 Fe at 1.92–2.05 Å
O ×4 at 0.1958 0.2406 0.3127; neighbours 3 Fe at 1.88–2.00 Å, 1 Li at 2.09 Å
O ×4 at 0.8023 0.2589 0.1889; neighbours 3 Fe at 1.87–2.00 Å, 1 Li at 2.07 Å
O ×4 at 0.0504 0.7608 0.4365; neighbours 3 Fe at 1.88–2.00 Å, 1 Li at 2.07 Å
O ×2 at 0.6839 0.5000 0.0730; neighbours 1 Mg at 1.93 Å, 2 Fe at 1.94 Å, 1 Li at 2.03 Å
O ×2 at 0.4314 0.5000 0.3182; neighbours 3 Fe at 1.86–1.99 Å, 1 Li at 2.07 Å
O ×2 at 0.5666 0.5000 0.1880; neighbours 4 Fe at 1.92–2.05 Å
O ×2 at 0.0659 0.5000 0.1822; neighbours 3 Fe at 1.88–2.01 Å, 1 Li at 2.07 Å
O ×2 at 0.9304 0.5000 0.3136; neighbours 4 Fe at 1.93–2.05 Å
O ×2 at 0.1790 0.5000 0.0632; neighbours 4 Fe at 1.90–2.06 Å
O ×4 at 0.9458 0.2578 0.0616; neighbours 3 Fe at 1.86–2.04 Å, 1 Li at 2.13 Å
Volume 576.4 Å³ per formula unit, formation energy -2399 kcal/mol

---

### LiMg6FeO8
Space group P4/mmm (No. 123), 16 atoms in the conventional cell
Cell: a = 4.142 Å, c = 8.412 Å
Li ×1 at 0.5000 0.5000 0.0000; neighbours 6 O at 2.07–2.16 Å
Mg ×1 at 0.0000 0.0000 0.5000; neighbours 6 O at 2.07–2.18 Å
Mg ×1 at 0.5000 0.5000 0.5000; neighbours 6 O at 2.05–2.07 Å
Mg ×4 at 0.5000 0.0000 0.7526; neighbours 6 O at 2.07–2.12 Å
Fe ×1 at 0.0000 0.0000 0.0000; neighbours 6 O at 2.03–2.07 Å
O ×2 at 0.0000 0.0000 0.7586; neighbours 1 Fe at 2.03 Å, 5 Mg at 2.07–2.18 Å
O ×2 at 0.5000 0.5000 0.7434; neighbours 5 Mg at 2.05–2.07 Å, 1 Li at 2.16 Å
O ×2 at 0.5000 0.0000 0.0000; neighbours 2 Li at 2.07 Å, 2 Fe at 2.07 Å, 2 Mg at 2.08 Å
O ×2 at 0.5000 0.0000 0.5000; neighbours 6 Mg at 2.07–2.12 Å
Volume 144.3 Å³ per formula unit, formation energy -1039 kcal/mol